## Relaxed crystal structures (computed, ±5 kJ/mol per atom)

Zn2Bi3Nb3O14
Space group P1 (No. 1), 88 atoms in the conventional cell
Cell: a = 10.519 Å, b = 10.530 Å, c = 10.554 Å, α = 89.87 °, β = 89.89 °, γ = 89.70 °
Nb: neighbours 6 O at 1.86–2.13 Å
Zn: neighbours 4 to 6 O at 1.94–2.35 Å
Bi: neighbours 5 to 6 O at 2.10–2.92 Å
O: neighbours 0 to 2 Nb at 1.86–2.13 Å, 0 to 2 Zn at 1.94–2.35 Å, 0 to 3 Bi at 2.10–2.92 Å
Volume 292.3 Å³ per formula unit, formation energy -4511 kJ/mol

---

LiTaS2
Space group P6_3/mmc (No. 194), 8 atoms in the conventional cell
Cell: a = 3.324 Å, c = 12.830 Å
Li ×2 at 0.0000 0.0000 0.5000; neighbours 6 S at 2.52 Å
Ta ×2 at 0.0000 0.0000 0.7500; neighbours 6 S at 2.48 Å
S ×4 at 0.6667 0.3333 0.6271; neighbours 3 Ta at 2.48 Å, 3 Li at 2.52 Å
Volume 61.4 Å³ per formula unit, formation energy -568 kJ/mol

---

Dy5Si2Sb2
Space group Cmce (No. 64), 36 atoms in the conventional cell
Cell: a = 14.986 Å, b = 7.775 Å, c = 7.781 Å
Dy ×16 at 0.1275 0.3334 0.3340; neighbours 3 Si at 2.93–3.02 Å, 3 Sb at 3.10–3.13 Å, 10 Dy at 3.47–4.67 Å
Dy ×4 at 0.5000 0.0000 0.0000; neighbours 4 Si at 3.04 Å, 2 Sb at 3.08 Å, 8 Dy at 3.47 Å
Si ×8 at 0.0000 0.1320 0.1313; neighbours 8 Dy at 2.93–3.05 Å
Sb ×8 at 0.2054 0.5000 0.0000; neighbours 7 Dy at 3.08–3.13 Å
Volume 226.7 Å³ per formula unit, formation energy -921 kJ/mol

---

Tm3Ag2Pb4
Space group P3m1 (No. 156), 18 atoms in the conventional cell
Cell: a = 4.769 Å, c = 23.469 Å
Tm ×1 at 0.3333 0.6667 0.7649; neighbours 6 Pb at 3.14–3.98 Å, 6 Ag at 3.19 Å, 2 Tm at 3.25–4.37 Å
Tm ×1 at 0.3333 0.6667 0.4241; neighbours 9 Pb at 3.14–3.95 Å, 3 Ag at 3.50 Å, 2 Tm at 3.63–4.28 Å
Tm ×1 at 0.3333 0.6667 0.0870; neighbours 9 Pb at 3.14–3.96 Å, 3 Ag at 3.50 Å, 2 Tm at 3.64–4.31 Å
Tm ×1 at 0.3333 0.6667 0.9032; neighbours 6 Pb at 3.12–3.93 Å, 6 Ag at 3.20 Å, 2 Tm at 3.25–4.31 Å
Tm ×1 at 0.3333 0.6667 0.5788; neighbours 3 Ag at 3.12 Å, 9 Pb at 3.13–3.97 Å, 2 Tm at 3.63–4.37 Å
Tm ×1 at 0.3333 0.6667 0.2419; neighbours 9 Pb at 3.11–3.90 Å, 3 Ag at 3.12 Å, 2 Tm at 3.64–4.28 Å
Ag ×1 at 0.0000 0.0000 0.8336; neighbours 3 Ag at 2.75 Å, 1 Pb at 3.12 Å, 6 Tm at 3.19 Å
Ag ×1 at 0.0000 0.0000 0.5160; neighbours 3 Pb at 2.82 Å, 6 Tm at 3.12–3.50 Å
Ag ×1 at 0.0000 0.0000 0.1791; neighbours 3 Pb at 2.82 Å, 6 Tm at 3.12–3.50 Å
Ag ×1 at 0.6667 0.3333 0.8340; neighbours 3 Ag at 2.75 Å, 1 Pb at 3.10 Å, 6 Tm at 3.20 Å
Pb ×1 at 0.6667 0.3333 0.4899; neighbours 3 Ag at 2.82 Å, 6 Tm at 3.16–3.46 Å, 1 Pb at 3.59 Å
Pb ×1 at 0.6667 0.3333 0.1527; neighbours 3 Ag at 2.82 Å, 6 Tm at 3.16–3.46 Å, 1 Pb at 3.53 Å
Pb ×1 at 0.6667 0.3333 0.9659; neighbours 3 Pb at 3.06 Å, 1 Ag at 3.10 Å, 6 Tm at 3.12–3.96 Å
Pb ×1 at 0.6667 0.3333 0.6427; neighbours 4 Pb at 3.07–3.59 Å, 6 Tm at 3.13–3.98 Å
Pb ×1 at 0.6667 0.3333 0.3032; neighbours 4 Pb at 3.06–3.53 Å, 6 Tm at 3.11–3.95 Å
Pb ×1 at 0.0000 0.0000 0.7007; neighbours 3 Pb at 3.07 Å, 1 Ag at 3.12 Å, 6 Tm at 3.14–3.97 Å
Pb ×1 at 0.0000 0.0000 0.3598; neighbours 3 Pb at 3.06 Å, 6 Tm at 3.14–3.90 Å
Pb ×1 at 0.0000 0.0000 0.0226; neighbours 3 Pb at 3.06 Å, 6 Tm at 3.14–3.93 Å
Volume 231.1 Å³ per formula unit, formation energy -226 kJ/mol

---

CrVP2O8F2
Space group P1 (No. 1), 14 atoms in the conventional cell
Cell: a = 5.127 Å, b = 5.708 Å, c = 7.174 Å, α = 70.81 °, β = 70.38 °, γ = 87.89 °
V ×1 at 0.0097 0.9912 0.9979; neighbours 4 O at 1.87–1.92 Å, 2 F at 1.91 Å
Cr ×1 at 0.4916 0.9578 0.4997; neighbours 3 O at 1.87–1.94 Å, 2 F at 1.93 Å
P ×1 at 0.4657 0.2923 0.0454; neighbours 3 O at 1.50–1.55 Å, 1 P at 2.17 Å
P ×1 at 0.5533 0.6910 0.9520; neighbours 3 O at 1.50–1.54 Å, 1 P at 2.17 Å
O ×1 at 0.5424 0.4882 0.5051; neighbours 1 O at 1.27 Å
O ×1 at 0.3719 0.1825 0.2808; neighbours 1 P at 1.50 Å, 1 Cr at 1.94 Å
O ×1 at 0.2313 0.2659 0.9614; neighbours 1 P at 1.55 Å, 1 V at 1.87 Å
O ×1 at 0.2849 0.7807 0.0706; neighbours 1 P at 1.53 Å, 1 V at 1.91 Å
O ×1 at 0.7324 0.2005 0.9267; neighbours 1 P at 1.53 Å, 1 V at 1.92 Å
O ×1 at 0.7857 0.7146 0.0378; neighbours 1 P at 1.54 Å, 1 V at 1.87 Å
O ×1 at 0.6499 0.8073 0.7168; neighbours 1 P at 1.50 Å, 1 Cr at 1.93 Å
O ×1 at 0.3661 0.6496 0.5089; neighbours 1 O at 1.27 Å, 1 Cr at 1.87 Å
F ×1 at 0.1731 0.0222 0.7089; neighbours 1 V at 1.91 Å, 1 Cr at 1.93 Å
F ×1 at 0.8419 0.9562 0.2880; neighbours 1 V at 1.91 Å, 1 Cr at 1.93 Å
Volume 186.1 Å³ per formula unit, formation energy -2787 kJ/mol

---

CaCr4O9
Space group P4/n (No. 85), 28 atoms in the conventional cell, origin choice 2
Cell: a = 8.354 Å, c = 4.681 Å
Ca ×2 at 0.7500 0.7500 0.1572; neighbours 8 O at 2.39–2.48 Å
Cr ×8 at 0.8437 0.0416 0.6204; neighbours 5 O at 1.64–1.99 Å
O ×2 at 0.7500 0.2500 0.5000; neighbours 4 Cr at 1.99 Å
O ×8 at 0.5018 0.1685 0.0374; neighbours 1 Cr at 1.64 Å, 1 Ca at 2.39 Å
O ×8 at 0.8531 0.5391 0.4805; neighbours 3 Cr at 1.89–1.97 Å, 1 Ca at 2.48 Å
Volume 163.3 Å³ per formula unit, formation energy -2810 kJ/mol

---

NaPdN
Space group Pnma (No. 62), 12 atoms in the conventional cell
Cell: a = 8.734 Å, b = 3.659 Å, c = 6.128 Å
Na ×4 at 0.6688 0.2500 0.5703; neighbours 4 N at 2.45–2.90 Å
Pd ×4 at 0.5451 0.2500 0.1359; neighbours 3 N at 1.93–2.46 Å, 2 Pd at 2.60 Å
N ×4 at 0.9264 0.2500 0.7284; neighbours 3 Pd at 1.93–2.46 Å, 4 Na at 2.45–2.90 Å
Volume 49.0 Å³ per formula unit, formation energy 115 kJ/mol

---

LiSr4Cu3Mn2S4O4
Space group C2 (No. 5), 36 atoms in the conventional cell
Cell: a = 5.832 Å, b = 17.181 Å, c = 5.848 Å, β = 93.46 °
Sr ×4 at 0.2872 0.1605 0.7123; neighbours 4 O at 2.38–2.76 Å, 4 S at 3.06–3.56 Å
Sr ×4 at 0.2477 0.8500 0.2534; neighbours 4 O at 2.57–2.92 Å, 5 S at 3.14–3.81 Å
Li ×2 at 0.0000 0.1327 0.0000; neighbours 1 O at 1.76 Å, 2 S at 2.26 Å
Mn ×4 at 0.7442 0.7639 0.2446; neighbours 4 O at 2.02–2.13 Å, 1 S at 2.67 Å
Cu ×2 at 0.0000 0.9990 0.5000; neighbours 4 S at 2.40–2.43 Å
Cu ×2 at 0.0000 0.9908 0.0000; neighbours 4 S at 2.44 Å
Cu ×2 at 0.5000 0.9962 0.5000; neighbours 4 S at 2.39–2.50 Å
S ×4 at 0.2506 0.9195 0.7501; neighbours 3 Cu at 2.43–2.50 Å, 1 Mn at 2.67 Å, 4 Sr at 3.14–3.18 Å
S ×4 at 0.2414 0.0720 0.2587; neighbours 1 Li at 2.26 Å, 3 Cu at 2.39–2.44 Å, 5 Sr at 3.06–3.81 Å
O ×2 at 0.0000 0.7506 0.5000; neighbours 2 Mn at 2.06 Å, 4 Sr at 2.38–2.71 Å
O ×2 at 0.0000 0.2353 0.0000; neighbours 1 Li at 1.76 Å, 2 Mn at 2.02 Å, 4 Sr at 2.76–2.92 Å
O ×2 at 0.5000 0.7562 0.5000; neighbours 2 Mn at 2.13 Å, 4 Sr at 2.57–2.61 Å
O ×2 at 0.0000 0.7544 0.0000; neighbours 2 Mn at 2.13 Å, 4 Sr at 2.59 Å
Volume 292.5 Å³ per formula unit, formation energy -3099 kJ/mol

Ag2CrO4
Space group Pnma (No. 62), 28 atoms in the conventional cell
Cell: a = 10.028 Å, b = 6.962 Å, c = 5.513 Å
Cr ×4 at 0.1821 0.2500 0.0122; neighbours 4 O at 1.65–1.68 Å
Ag ×4 at 0.0000 0.0000 0.5000; neighbours 6 O at 2.33–2.59 Å
Ag ×4 at 0.3652 0.2500 0.4938; neighbours 4 O at 2.29–2.50 Å
O ×4 at 0.3471 0.2500 0.0646; neighbours 1 Cr at 1.68 Å, 3 Ag at 2.35–2.37 Å
O ×4 at 0.1489 0.2500 0.7186; neighbours 1 Cr at 1.65 Å, 3 Ag at 2.50–2.59 Å
O ×8 at 0.1154 0.0572 0.1394; neighbours 1 Cr at 1.66 Å, 2 Ag at 2.29–2.33 Å
Volume 96.2 Å³ per formula unit, formation energy -722 kJ/mol

MoAsO5
Space group P2_12_12_1 (No. 19), 28 atoms in the conventional cell
Cell: a = 6.725 Å, b = 7.367 Å, c = 7.399 Å
Mo ×4 at 0.4398 0.7109 0.0221; neighbours 5 O at 1.64–2.11 Å
As ×4 at 0.2562 0.9076 0.6290; neighbours 4 O at 1.60–1.79 Å
O ×4 at 0.7804 0.9125 0.8629; neighbours 1 Mo at 1.64 Å
O ×4 at 0.2187 0.8164 0.8499; neighbours 1 As at 1.79 Å, 2 Mo at 2.11 Å
O ×4 at 0.2962 0.7585 0.4753; neighbours 1 As at 1.60 Å
O ×4 at 0.0509 0.0434 0.6181; neighbours 1 As at 1.71 Å, 1 Mo at 1.95 Å
O ×4 at 0.4479 0.0577 0.6684; neighbours 1 As at 1.72 Å, 1 Mo at 1.96 Å
Volume 91.7 Å³ per formula unit, formation energy -1000 kJ/mol

RuOsAl2
Space group Imm2 (No. 44), 8 atoms in the conventional cell
Cell: a = 2.853 Å, b = 7.843 Å, c = 4.953 Å
Al ×4 at 0.5000 0.7508 0.6665; neighbours 3 Ru at 2.56 Å, 3 Os at 2.56 Å, 6 Al at 2.85 Å
Os ×2 at 0.0000 0.5000 0.8331; neighbours 6 Al at 2.56 Å, 2 Os at 2.85 Å, 4 Ru at 2.85 Å
Ru ×2 at 0.5000 0.5000 0.3340; neighbours 6 Al at 2.56 Å, 2 Ru at 2.85 Å, 4 Os at 2.85 Å
Volume 55.4 Å³ per formula unit, formation energy -139 kJ/mol

CoI2O6
Space group P-3 (No. 147), 9 atoms in the conventional cell
Cell: a = 5.397 Å, c = 5.338 Å
Co ×1 at 0.0000 0.0000 0.0000; neighbours 6 O at 2.10 Å
I ×2 at 0.3333 0.6667 0.6467; neighbours 3 O at 1.81 Å
O ×6 at 0.9540 0.2973 0.2184; neighbours 1 I at 1.81 Å, 1 Co at 2.10 Å
Volume 134.8 Å³ per formula unit, formation energy -413 kJ/mol

Na3AuBr6
Space group Fm-3m (No. 225), 40 atoms in the conventional cell
Cell: a = 10.679 Å
Na ×8 at 0.2500 0.2500 0.7500
Na ×4 at 0.0000 0.5000 0.0000; neighbours 6 Br at 2.76 Å
Au ×4 at 0.0000 0.5000 0.5000; neighbours 6 Br at 2.58 Å
Br ×24 at 0.2414 0.0000 0.0000; neighbours 1 Au at 2.58 Å, 1 Na at 2.76 Å
Volume 304.4 Å³ per formula unit, formation energy -818 kJ/mol

MnH4PO5F
Space group P-1 (No. 2), 24 atoms in the conventional cell
Cell: a = 5.459 Å, b = 5.633 Å, c = 8.025 Å, α = 81.10 °, β = 75.68 °, γ = 71.31 °
Mn ×2 at 0.4667 0.7011 0.8238; neighbours 6 O at 2.14–2.21 Å
P ×2 at 0.8520 0.0872 0.8009; neighbours 3 O at 1.50 Å, 1 F at 1.57 Å
H ×2 at 0.7092 0.5874 0.4699; neighbours 1 O at 0.97 Å
H ×2 at 0.7279 0.8460 0.4907; neighbours 1 O at 0.97 Å
H ×2 at 0.0330 0.6061 0.7989; neighbours 1 O at 0.98 Å
H ×2 at 0.2146 0.3301 0.8084; neighbours 1 O at 0.97 Å
O ×2 at 0.7003 0.3176 0.8997; neighbours 1 P at 1.52 Å, 2 Mn at 2.18–2.21 Å
O ×2 at 0.7520 0.8623 0.8611; neighbours 1 P at 1.50 Å, 1 Mn at 2.14 Å
O ×2 at 0.1481 0.0282 0.7759; neighbours 1 P at 1.51 Å, 1 Mn at 2.15 Å
O ×2 at 0.6787 0.7032 0.5560; neighbours 2 H at 0.97 Å, 1 Mn at 2.17 Å
O ×2 at 0.2156 0.5006 0.7635; neighbours 2 H at 0.97 Å, 1 Mn at 2.21 Å
F ×2 at 0.7934 0.1717 0.6148; neighbours 1 P at 1.57 Å
Volume 112.8 Å³ per formula unit, formation energy -2172 kJ/mol